Crystal structure (calculated, ±0.7 kcal/mol per atom)

### Na5Li3Ti2S8
Space group C2/c (No. 15), 72 atoms in the conventional cell
Cell: a = 17.467 Å, b = 9.587 Å, c = 12.020 Å, β = 133.34 °
Na ×8 at 0.0991 0.5136 0.2339; neighbours 6 S at 2.77–3.17 Å
Na ×4 at 0.0000 0.0069 0.7500; neighbours 6 S at 2.76–2.96 Å
Na ×8 at 0.8520 0.2464 0.9823; neighbours 6 S at 2.81–3.35 Å
Li ×8 at 0.1931 0.9988 0.2591; neighbours 4 S at 2.39–2.48 Å
Li ×4 at 0.7500 0.2500 0.5000; neighbours 6 S at 2.48–2.88 Å
Ti ×8 at 0.9161 0.7652 0.9675; neighbours 4 S at 2.24–2.28 Å
S ×8 at 0.6289 0.0531 0.5070; neighbours 1 Ti at 2.28 Å, 2 Li at 2.41–2.88 Å, 4 Na at 2.93–3.17 Å
S ×8 at 0.0863 0.2034 0.6777; neighbours 1 Ti at 2.24 Å, 2 Li at 2.39–2.86 Å, 3 Na at 2.77–2.89 Å
S ×8 at 0.6796 0.4385 0.5502; neighbours 1 Ti at 2.26 Å, 2 Li at 2.43–2.48 Å, 3 Na at 2.76–2.98 Å
S ×8 at 0.1147 0.2196 0.2494; neighbours 1 Ti at 2.28 Å, 1 Li at 2.48 Å, 5 Na at 2.83–3.35 Å
Volume 366.0 Å³ per formula unit, formation energy -612 kcal/mol

* * *

Polymorphs of Na2TiO3 (±4 kJ/mol)

a) C2/c, 64.9 Å³ per formula unit, energy above the lowest 0.0 kJ/mol; a = 5.289 Å, b = 9.165 Å, c = 10.864 Å, β = 99.6 °
   Na (0.237, 0.079, 0.500): 6 O at 2.25–2.50 Å
   Na (0.250, 0.250, 0.000): 6 O at 2.22–2.47 Å
   Na (0.500, 0.415, 0.250): 6 O at 2.27 Å
   Ti (0.500, 0.250, 0.750): 6 O at 1.97–2.01 Å
   Ti (0.500, 0.082, 0.250): 6 O at 1.98 Å
   O (0.154, 0.103, 0.147): 2 Ti at 1.99–2.01 Å, 4 Na at 2.22–2.40 Å
   O (0.412, 0.086, 0.852): 2 Ti at 1.97–1.99 Å, 4 Na at 2.25–2.49 Å
   O (0.346, 0.226, 0.351): 2 Ti at 1.98 Å, 4 Na at 2.25–2.50 Å

b) Imm2, 69.6 Å³ per formula unit, energy above the lowest 15.0 kJ/mol; a = 2.934 Å, b = 9.690 Å, c = 4.899 Å
   Na (0.000, 0.326, 0.982): 6 O at 2.29–2.61 Å
   Ti (0.500, 0.500, 0.437): 5 O at 1.73–1.98 Å
   O (0.000, 0.367, 0.508): 2 Ti at 1.98 Å, 4 Na at 2.35–2.61 Å
   O (0.500, 0.500, 0.083): 1 Ti at 1.73 Å, 4 Na at 2.29 Å